## Relaxed crystal structures (calculated, ±0.03 eV per atom)

### LiAgClO4
Space group R3 (No. 146), 21 atoms in the conventional cell
Cell: a = 5.093 Å, c = 17.181 Å
Li ×3 at 0.0000 0.0000 0.6568; neighbours 3 O at 1.92 Å
Ag ×3 at 0.0000 0.0000 0.4887
Cl ×3 at 0.6667 0.3333 0.3353; neighbours 4 O at 1.42–1.45 Å
O ×9 at 0.9493 0.5796 0.3652; neighbours 1 Cl at 1.45 Å, 1 Li at 1.92 Å
O ×3 at 0.3333 0.6667 0.5859; neighbours 1 Cl at 1.42 Å
Volume 128.6 Å³ per formula unit, formation energy -0.85 eV per formula unit

---

### Rb2AgLuCl6
Space group Fm-3m (No. 225), 40 atoms in the conventional cell
Cell: a = 10.462 Å
Rb ×8 at 0.7500 0.7500 0.7500; neighbours 12 Cl at 3.70 Å
Lu ×4 at 0.5000 0.0000 0.5000; neighbours 6 Cl at 2.55 Å
Ag ×4 at 0.5000 0.0000 0.0000; neighbours 6 Cl at 2.68 Å
Cl ×24 at 0.7440 0.5000 0.0000; neighbours 1 Lu at 2.55 Å, 1 Ag at 2.68 Å, 4 Rb at 3.70 Å
Volume 286.2 Å³ per formula unit, formation energy -21.18 eV per formula unit
Same arrangement of atoms: Sr2FeSnO6, Ba2TbNbO6, K2LiInF6, Ba2HfUO6

---

### AgN2ClO4
Space group P1 (No. 1), 32 atoms in the conventional cell
Cell: a = 7.681 Å, b = 7.863 Å, c = 8.466 Å, α = 91.30 °, β = 94.83 °, γ = 99.74 °
Ag ×1 at 0.4108 0.2222 0.4205; neighbours 3 O at 2.32–2.36 Å, 1 N at 2.35 Å
Ag ×1 at 0.2796 0.6908 0.5181; neighbours 5 O at 2.37–2.61 Å, 1 N at 2.78 Å, 1 Cl at 3.19 Å
Ag ×1 at 0.8438 0.9689 0.9379; neighbours 2 N at 2.39–2.48 Å, 3 O at 2.43–2.52 Å
Ag ×1 at 0.2728 0.6411 0.0050; neighbours 4 O at 2.39–2.50 Å, 1 N at 2.65 Å, 1 Cl at 3.16 Å
N ×1 at 0.9513 0.0896 0.7003; neighbours 1 N at 1.10 Å, 1 Ag at 2.39 Å
N ×1 at 0.0519 0.9606 0.1764; neighbours 1 N at 1.10 Å, 1 Ag at 2.48 Å
N ×1 at 0.6580 0.4054 0.0295; neighbours 1 N at 1.10 Å
N ×1 at 0.5420 0.4701 0.0275; neighbours 1 N at 1.10 Å, 1 Ag at 2.65 Å
N ×1 at 0.0036 0.1270 0.5873; neighbours 1 N at 1.10 Å
N ×1 at 0.1231 0.9580 0.2939; neighbours 1 N at 1.10 Å
N ×1 at 0.3408 0.4224 0.7125; neighbours 1 Ag at 2.78 Å
N ×1 at 0.6431 0.4598 0.4211; neighbours 1 Ag at 2.35 Å
Cl ×1 at 0.4163 0.9945 0.7790; neighbours 4 O at 1.42–1.46 Å, 1 Ag at 3.19 Å
Cl ×1 at 0.5704 0.8889 0.2687; neighbours 4 O at 1.42–1.47 Å
Cl ×1 at 0.9175 0.6335 0.7393; neighbours 4 O at 1.42–1.47 Å
Cl ×1 at 0.0689 0.3996 0.2482; neighbours 4 O at 1.42–1.49 Å, 1 Ag at 3.16 Å
O ×1 at 0.4157 0.8102 0.7964; neighbours 1 Cl at 1.46 Å, 2 Ag at 2.46–2.58 Å
O ×1 at 0.5943 0.0873 0.8070; neighbours 1 Cl at 1.43 Å, 1 Ag at 2.46 Å
O ×1 at 0.5185 0.0535 0.2324; neighbours 1 Cl at 1.45 Å, 1 Ag at 2.34 Å
O ×1 at 0.4087 0.7585 0.2697; neighbours 1 Cl at 1.47 Å, 2 Ag at 2.43–2.48 Å
O ×1 at 0.3514 0.0142 0.6141; neighbours 1 Cl at 1.46 Å, 2 Ag at 2.36–2.61 Å
O ×1 at 0.6682 0.8973 0.4192; neighbours 1 Cl at 1.42 Å
O ×1 at 0.3033 0.0552 0.8836; neighbours 1 Cl at 1.42 Å
O ×1 at 0.6684 0.8380 0.1438; neighbours 1 Cl at 1.44 Å, 1 Ag at 2.43 Å
O ×1 at 0.0125 0.7283 0.8819; neighbours 1 Cl at 1.47 Å, 2 Ag at 2.39–2.52 Å
O ×1 at 0.1487 0.3547 0.1077; neighbours 1 Cl at 1.45 Å, 1 Ag at 2.50 Å
O ×1 at 0.9955 0.7083 0.6015; neighbours 1 Cl at 1.45 Å, 1 Ag at 2.37 Å
O ×1 at 0.9350 0.4564 0.7474; neighbours 1 Cl at 1.42 Å
O ×1 at 0.9190 0.2739 0.2729; neighbours 1 Cl at 1.42 Å
O ×1 at 0.0260 0.5694 0.2374; neighbours 1 Cl at 1.43 Å
O ×1 at 0.7366 0.6572 0.7344; neighbours 1 Cl at 1.43 Å
O ×1 at 0.2044 0.4050 0.3853; neighbours 1 Cl at 1.49 Å, 2 Ag at 2.32–2.45 Å
Volume 125.4 Å³ per formula unit, formation energy 2.27 eV per formula unit

---

### AgN2ClO4
Space group P2_1/c (No. 14), 32 atoms in the conventional cell
Cell: a = 6.585 Å, b = 8.648 Å, c = 9.873 Å, β = 124.81 °
Ag ×4 at 0.3014 0.4769 0.7222; neighbours 5 O at 2.45–2.66 Å, 1 N at 2.49 Å
N ×4 at 0.7127 0.5939 0.9274; neighbours 1 N at 1.10 Å, 1 Ag at 2.49 Å
N ×4 at 0.1142 0.3429 0.9894; neighbours 1 N at 1.10 Å
Cl ×4 at 0.7001 0.1971 0.0638; neighbours 4 O at 1.43–1.46 Å
O ×4 at 0.6102 0.1204 0.1476; neighbours 1 Cl at 1.43 Å, 1 Ag at 2.66 Å
O ×4 at 0.8400 0.1679 0.6546; neighbours 1 Cl at 1.44 Å, 1 Ag at 2.52 Å
O ×4 at 0.5022 0.7397 0.6005; neighbours 1 Cl at 1.44 Å, 1 Ag at 2.52 Å
O ×4 at 0.8620 0.0925 0.0502; neighbours 1 Cl at 1.46 Å, 2 Ag at 2.45–2.47 Å
Volume 115.4 Å³ per formula unit, formation energy -0.28 eV per formula unit


## Relaxed crystal structures (±0.03 eV/atom)

### Na4AgCl5
Space group Immm (No. 71), 20 atoms in the conventional cell
Cell: a = 3.940 Å, b = 5.559 Å, c = 19.646 Å
Na ×4; neighbours 6 Cl at 2.77–2.79 Å
Na ×4; neighbours 6 Cl at 2.78 Å
Ag ×2; neighbours 6 Cl at 2.78 Å
Cl ×4; neighbours 6 Na at 2.78 Å
Cl ×4; neighbours 2 Ag at 2.78 Å, 4 Na at 2.78 Å
Cl ×2; neighbours 4 Na at 2.77 Å, 2 Ag at 2.78 Å
Volume 215.2 Å³ per formula unit, formation energy -1.836 eV/atom

---

### Na2AgTmCl6
Space group Fm-3m (No. 225), 40 atoms in the conventional cell
Cell: a = 10.447 Å
Na ×8
Tm ×4; neighbours 6 Cl at 2.57 Å
Ag ×4; neighbours 6 Cl at 2.66 Å
Cl ×24; neighbours 1 Tm at 2.57 Å, 1 Ag at 2.66 Å
Volume 285.0 Å³ per formula unit, formation energy -1.870 eV/atom

---

### Rb2AgNdCl6
Space group Fm-3m (No. 225), 40 atoms in the conventional cell
Cell: a = 10.707 Å
Rb ×8; neighbours 12 Cl at 3.79 Å
Nd ×4; neighbours 6 Cl at 2.68 Å
Ag ×4; neighbours 6 Cl at 2.68 Å
Cl ×24; neighbours 1 Ag at 2.68 Å, 1 Nd at 2.68 Å, 4 Rb at 3.79 Å
Volume 306.9 Å³ per formula unit, formation energy -2.093 eV/atom
Same arrangement of atoms: K2HgScBr6, ZnLu2TiO6, Sr2GdBiO6, Sr2TbSbO6

---

### AgClO2
Space group Cc (No. 9), 16 atoms in the conventional cell
Cell: a = 4.106 Å, b = 14.549 Å, c = 5.838 Å, β = 103.92 °
Ag ×4; neighbours 3 Cl at 2.44–2.66 Å
Cl ×4; neighbours 3 Ag at 2.44–2.66 Å
O ×4; neighbours 1 O at 1.21 Å
O ×4; neighbours 1 O at 1.21 Å
Volume 84.6 Å³ per formula unit, formation energy -0.270 eV/atom

---

### AgClO4
Space group P2_1/m (No. 11), 12 atoms in the conventional cell
Cell: a = 4.795 Å, b = 7.177 Å, c = 4.829 Å, β = 93.17 °
Ag ×2; neighbours 8 O at 2.46–2.76 Å
Cl ×2; neighbours 4 O at 1.44 Å
O ×2; neighbours 1 Cl at 1.45 Å, 2 Ag at 2.46–2.71 Å
O ×2; neighbours 1 Cl at 1.45 Å, 2 Ag at 2.53–2.65 Å
O ×4; neighbours 1 Cl at 1.44 Å, 2 Ag at 2.47–2.76 Å
Volume 83.0 Å³ per formula unit, formation energy -0.071 eV/atom

---

### AgClO2
Space group P1 (No. 1), 4 atoms in the conventional cell
Cell: a = 4.259 Å, b = 4.345 Å, c = 5.609 Å, α = 89.65 °, β = 89.95 °, γ = 60.73 °
Ag ×1; neighbours 3 Cl at 2.47–2.50 Å
Cl ×1; neighbours 3 Ag at 2.47–2.50 Å
O ×1; neighbours 1 O at 1.21 Å
O ×1; neighbours 1 O at 1.21 Å
Volume 90.5 Å³ per formula unit, formation energy -0.262 eV/atom

---

### AgClO4
Space group Pnma (No. 62), 24 atoms in the conventional cell
Cell: a = 7.960 Å, b = 5.413 Å, c = 6.983 Å
Ag ×4; neighbours 6 O at 2.52–2.65 Å
Cl ×4; neighbours 4 O at 1.43–1.45 Å
O ×8; neighbours 1 Cl at 1.45 Å, 2 Ag at 2.52–2.65 Å
O ×4; neighbours 1 Cl at 1.44 Å, 1 Ag at 2.64 Å
O ×4; neighbours 1 Cl at 1.43 Å, 1 Ag at 2.59 Å
Volume 75.2 Å³ per formula unit, formation energy -0.074 eV/atom

---

### AgClO2
Space group P1 (No. 1), 8 atoms in the conventional cell
Cell: a = 3.503 Å, b = 5.795 Å, c = 6.071 Å, α = 72.93 °, β = 86.88 °, γ = 88.79 °
Ag ×1; neighbours 4 O at 2.17–2.76 Å, 1 Cl at 3.14 Å
Ag ×1; neighbours 4 O at 1.97–2.08 Å, 3 Cl at 3.03–3.17 Å
Cl ×1; neighbours 2 O at 1.57 Å, 2 Ag at 3.03–3.10 Å
Cl ×1; neighbours 1 O at 1.72 Å, 2 Ag at 3.14–3.17 Å
O ×1; neighbours 1 Cl at 1.72 Å, 2 Ag at 2.08–2.27 Å
O ×1; neighbours 1 Cl at 1.57 Å, 2 Ag at 2.06–2.76 Å
O ×1; neighbours 1 Cl at 1.57 Å, 1 Ag at 2.07 Å
O ×1; neighbours 3 Ag at 1.97–2.57 Å
Volume 58.8 Å³ per formula unit, formation energy 0.186 eV/atom